## Relaxed crystal structures (computed, ±0.05 eV per atom)

### NaMnVO4
Space group Pnma (No. 62), 28 atoms in the conventional cell
Cell: a = 9.526 Å, b = 6.828 Å, c = 5.288 Å
Na ×4 at 0.6480 0.7500 0.9910
Mn ×4 at 0.5000 0.5000 0.5000
V ×4 at 0.6796 0.2500 0.9835
O ×4 at 0.8628 0.2500 0.9412
O ×4 at 0.6230 0.2500 0.2960
O ×8 at 0.6141 0.4468 0.8309
Volume 86.0 Å³ per formula unit, formation energy -16.47 eV per formula unit

### NaMn3V4O12
Space group Im-3 (No. 204), 40 atoms in the conventional cell
Cell: a = 7.318 Å
Na ×2 at 0.0000 0.0000 0.0000
Mn ×6 at 0.0000 0.5000 0.0000
V ×8 at 0.7500 0.7500 0.7500
O ×24 at 0.5000 0.8103 0.6827
Volume 196.0 Å³ per formula unit, formation energy -46.75 eV per formula unit

### NaYMnWO6
Space group P2_1 (No. 4), 20 atoms in the conventional cell
Cell: a = 5.370 Å, b = 5.564 Å, c = 7.869 Å, β = 90.31 °
Na ×2 at 0.7517 0.7360 0.5014
Y ×2 at 0.7664 0.8362 0.0004
Mn ×2 at 0.2502 0.7812 0.7452
W ×2 at 0.2639 0.7705 0.2599
O ×2 at 0.0686 0.0440 0.1794
O ×2 at 0.0314 0.0787 0.8198
O ×2 at 0.4395 0.4361 0.7236
O ×2 at 0.4091 0.4653 0.2837
O ×2 at 0.3635 0.7281 0.0063
O ×2 at 0.1703 0.8073 0.4802
Volume 117.5 Å³ per formula unit, formation energy -27.38 eV per formula unit

### NaMnP
Space group P4/nmm (No. 129), 6 atoms in the conventional cell, origin choice 2
Cell: a = 4.083 Å, c = 6.850 Å
Na ×2 at 0.7500 0.7500 0.6374
Mn ×2 at 0.7500 0.2500 0.0000
P ×2 at 0.7500 0.7500 0.2086
Volume 57.1 Å³ per formula unit, formation energy -1.81 eV per formula unit

### Na6MnS4
Space group P6_3mc (No. 186), 22 atoms in the conventional cell
Cell: a = 8.950 Å, c = 6.908 Å
Na ×6 at 0.0652 0.5326 0.8684
Na ×6 at 0.8538 0.7077 0.0362
Mn ×2 at 0.3333 0.6667 0.2502
S ×6 at 0.3703 0.1852 0.6409
S ×2 at 0.6667 0.3333 0.1009
Volume 239.6 Å³ per formula unit, formation energy -14.10 eV per formula unit

### NaMnSb
Space group P4/nmm (No. 129), 6 atoms in the conventional cell, origin choice 2
Cell: a = 4.463 Å, c = 7.493 Å
Na ×2 at 0.2500 0.2500 0.6467
Mn ×2 at 0.2500 0.7500 0.0000
Sb ×2 at 0.2500 0.2500 0.2232
Volume 74.6 Å³ per formula unit, formation energy -1.34 eV per formula unit